Relaxed crystal structures (calculated, ±1.2 kcal/mol per atom)

### Tm4Ni13C4
Space group Cmmm (No. 65), 42 atoms in the conventional cell
Cell: a = 11.659 Å, b = 11.918 Å, c = 3.819 Å
Tm ×4 at 0.5000 0.6869 0.5000
Tm ×4 at 0.6507 0.0000 0.5000
Ni ×4 at 0.2500 0.7500 0.5000
Ni ×2 at 0.5000 0.5000 0.0000
Ni ×8 at 0.6073 0.1774 0.0000
Ni ×8 at 0.8172 0.1081 0.0000
Ni ×4 at 0.8759 0.0000 0.5000
C ×4 at 0.5000 0.0569 0.0000
C ×4 at 0.7500 0.2500 0.0000
Volume 265.3 Å³ per formula unit, formation energy -168 kcal/mol

### Ba4Cd3Nd2Se10
Space group Cmc2_1 (No. 36), 76 atoms in the conventional cell
Cell: a = 4.333 Å, b = 18.743 Å, c = 27.439 Å
Ba ×4 at 0.5000 0.4053 0.6609
Ba ×4 at 0.5000 0.4241 0.8422
Ba ×4 at 0.0000 0.3342 0.3912
Ba ×4 at 0.0000 0.3351 0.1071
Nd ×4 at 0.5000 0.4972 0.5003
Nd ×4 at 0.0000 0.4166 0.2461
Cd ×4 at 0.0000 0.2846 0.7683
Cd ×4 at 0.0000 0.3432 0.5392
Cd ×4 at 0.0000 0.3505 0.9547
Se ×4 at 0.0000 0.0791 0.6751
Se ×4 at 0.0000 0.0930 0.8186
Se ×4 at 0.0000 0.1554 0.5095
Se ×4 at 0.0000 0.1577 0.9822
Se ×4 at 0.0000 0.2616 0.2297
Se ×4 at 0.0000 0.2890 0.6234
Se ×4 at 0.0000 0.2926 0.8681
Se ×4 at 0.0000 0.4279 0.7523
Se ×4 at 0.0000 0.4846 0.5709
Se ×4 at 0.5000 0.0095 0.4260
Volume 557.1 Å³ per formula unit, formation energy -805 kcal/mol

### Li2Mn3F8
Space group Pmn2_1 (No. 31), 26 atoms in the conventional cell
Cell: a = 6.261 Å, b = 5.693 Å, c = 10.073 Å
Li ×2 at 0.0000 0.2615 0.2287
Li ×2 at 0.5000 0.2450 0.2747
Mn ×4 at 0.2531 0.9811 0.4979
Mn ×2 at 0.0000 0.4813 0.5068
F ×2 at 0.0000 0.8037 0.4031
F ×2 at 0.5000 0.8506 0.0975
F ×4 at 0.2811 0.7014 0.8833
F ×4 at 0.2191 0.6746 0.6223
F ×2 at 0.5000 0.9435 0.3658
F ×2 at 0.0000 0.9718 0.1309
Volume 179.5 Å³ per formula unit, formation energy -880 kcal/mol

### MgCoS2
Space group R3m (No. 160), 12 atoms in the conventional cell
Cell: a = 3.556 Å, c = 18.362 Å
Mg ×3 at 0.0000 0.0000 0.1674
Co ×3 at 0.6667 0.3333 0.3330
S ×3 at 0.3333 0.6667 0.0775
S ×3 at 0.3333 0.6667 0.2555
Volume 67.0 Å³ per formula unit, formation energy -81 kcal/mol